Ba2CuZ2PtO8, Z = Ho, Er, Tm and Lu, space group Pnma (No. 62) (calculated, from a machine-learned potential, ±0.03 eV per atom)

{"compound": "Ba2CuHo2PtO8", "a (Å)": "13.129", "b (Å)": "5.654", "c (Å)": "10.276", "volume per formula unit (Å³)": "190.7", "Z–O distance (Å)": "2.22", "formation energy from the elements (eV per formula unit)": "-36.66"}
{"compound": "Ba2CuEr2PtO8", "a (Å)": "13.107", "b (Å)": "5.642", "c (Å)": "10.258", "volume per formula unit (Å³)": "189.7", "Z–O distance (Å)": "2.22", "formation energy from the elements (eV per formula unit)": "-36.77"}
{"compound": "Ba2CuTm2PtO8", "a (Å)": "13.085", "b (Å)": "5.629", "c (Å)": "10.239", "volume per formula unit (Å³)": "188.5", "Z–O distance (Å)": "2.21", "formation energy from the elements (eV per formula unit)": "-36.76"}
{"compound": "Ba2CuLu2PtO8", "a (Å)": "13.046", "b (Å)": "5.605", "c (Å)": "10.207", "volume per formula unit (Å³)": "186.6", "Z–O distance (Å)": "2.19", "formation energy from the elements (eV per formula unit)": "-36.71"}

---

Ba2MCl7, M = La, Eu, Gd, Tb, Dy, Ho, Er and Tm, space group P2_1/c (No. 14) (±3 kJ/mol per atom)

| compound | a (Å) | b (Å) | c (Å) | β (°) | volume per formula unit (Å³) | M–Cl distance (Å) | formation energy from the elements (kJ/mol) |
| --- | --- | --- | --- | --- | --- | --- | --- |
| Ba2LaCl7 | 6.805 | 15.685 | 10.600 | 90.8 | 282.8 | 2.78 | -2794 |
| Ba2EuCl7 | 6.774 | 15.512 | 10.503 | 90.7 | 275.9 | 2.70 | -2672 |
| Ba2GdCl7 | 6.770 | 15.491 | 10.487 | 90.7 | 274.9 | 2.68 | -2760 |
| Ba2TbCl7 | 6.761 | 15.472 | 10.469 | 90.6 | 273.7 | 2.67 | -2763 |
| Ba2DyCl7 | 6.762 | 15.448 | 10.454 | 90.6 | 273.0 | 2.66 | -2768 |
| Ba2HoCl7 | 6.759 | 15.425 | 10.443 | 90.6 | 272.2 | 2.65 | -2768 |
| Ba2ErCl7 | 6.754 | 15.406 | 10.432 | 90.6 | 271.4 | 2.64 | -2768 |
| Ba2TmCl7 | 6.750 | 15.391 | 10.424 | 90.6 | 270.7 | 2.63 | -2757 |

---

G2DySbO6, G = Ca, Sr and Ba, space group Fm-3m (No. 225) (±0.03 eV per atom)

compound   a (Å)  volume per formula unit (Å³)  G–O distance (Å)  energy of formation (eV per formula unit)
Ca2DySbO6  8.216  138.7                         2.91              -28.30
Sr2DySbO6  8.284  142.1                         2.93              -29.82
Ba2DySbO6  8.402  148.3                         2.97              -30.49